LFeAl in Amm2 (No. 38): L = Sm, Tb, Ho, Er, Tm and Lu (computed, machine-learned potential, ±5 kJ/mol per atom)

SmFeAl: a 8.674 Å; b 5.460 Å; c 9.473 Å; L–Fe distance 3.08 Å; formation energy -80 kJ/mol. TbFeAl: a 8.608 Å; b 5.404 Å; c 9.396 Å; L–Fe distance 3.04 Å; formation energy -87 kJ/mol. HoFeAl: a 8.563 Å; b 5.362 Å; c 9.326 Å; L–Fe distance 3.02 Å; formation energy -95 kJ/mol. ErFeAl: a 8.541 Å; b 5.345 Å; c 9.297 Å; L–Fe distance 3.01 Å; formation energy -96 kJ/mol. TmFeAl: a 8.525 Å; b 5.332 Å; c 9.269 Å; L–Fe distance 3.00 Å; formation energy -97 kJ/mol. LuFeAl: a 8.484 Å; b 5.306 Å; c 9.222 Å; L–Fe distance 2.99 Å; formation energy -98 kJ/mol.

Relaxed crystal structures (±3 kJ/mol per atom)

Li2AlFeO4
Space group Pnma (No. 62), 32 atoms in the conventional cell
Cell: a = 10.902 Å, b = 6.175 Å, c = 4.961 Å
Li ×8 at 0.4146 0.0005 0.1830; neighbours 4 O at 1.93–2.00 Å
Al ×4 at 0.1652 0.2500 0.1751; neighbours 4 O at 1.76 Å
Fe ×4 at 0.3333 0.2500 0.6779; neighbours 4 O at 1.88 Å
O ×8 at 0.4091 0.9891 0.7812; neighbours 1 Al at 1.76 Å, 1 Fe at 1.88 Å, 2 Li at 1.93–2.00 Å
O ×4 at 0.3176 0.2500 0.3000; neighbours 1 Al at 1.77 Å, 1 Fe at 1.88 Å, 2 Li at 1.96 Å
O ×4 at 0.6732 0.2500 0.6807; neighbours 1 Al at 1.77 Å, 1 Fe at 1.88 Å, 2 Li at 1.94 Å
Volume 83.5 Å³ per formula unit, formation energy -1925 kJ/mol

---

AlPO4
Space group C2/m (No. 12), 144 atoms in the conventional cell
Cell: a = 25.259 Å, b = 10.311 Å, c = 12.680 Å, β = 119.78 °
Al ×4 at 0.0656 0.5000 0.6889; neighbours 4 O at 1.71–1.74 Å
Al ×8 at 0.3875 0.7214 0.5147; neighbours 4 O at 1.73 Å
Al ×4 at 0.2057 0.0000 0.3331; neighbours 4 O at 1.73 Å
Al ×4 at 0.1547 0.5000 0.2139; neighbours 4 O at 1.72 Å
Al ×4 at 0.0000 0.7178 0.0000; neighbours 4 O at 1.73 Å
P ×4 at 0.3415 0.0000 0.4007; neighbours 4 O at 1.52 Å
P ×8 at 0.1099 0.7796 0.2400; neighbours 4 O at 1.52 Å
P ×4 at 0.2915 0.5000 0.4133; neighbours 4 O at 1.51 Å
P ×4 at 0.0678 0.5000 0.9406; neighbours 4 O at 1.51 Å
P ×4 at 0.5000 0.7789 0.5000; neighbours 4 O at 1.52 Å
O ×8 at 0.3278 0.6207 0.4210; neighbours 1 P at 1.52 Å, 1 Al at 1.73 Å
O ×8 at 0.1359 0.3811 0.5178; neighbours 1 P at 1.52 Å, 1 Al at 1.73 Å
O ×8 at 0.1260 0.6363 0.2483; neighbours 1 P at 1.52 Å, 1 Al at 1.73 Å
O ×8 at 0.0312 0.6205 0.9328; neighbours 1 P at 1.52 Å, 1 Al at 1.74 Å
O ×4 at 0.1339 0.5000 0.6873; neighbours 1 P at 1.52 Å, 1 Al at 1.74 Å
O ×8 at 0.3354 0.3611 0.7381; neighbours 1 P at 1.52 Å, 1 Al at 1.74 Å
O ×8 at 0.4768 0.1360 0.3870; neighbours 1 P at 1.53 Å, 1 Al at 1.74 Å
O ×4 at 0.2724 0.0000 0.3269; neighbours 1 P at 1.52 Å, 1 Al at 1.73 Å
O ×8 at 0.0921 0.8112 0.3355; neighbours 1 P at 1.52 Å, 1 Al at 1.74 Å
O ×8 at 0.0565 0.8108 0.1146; neighbours 1 P at 1.52 Å, 1 Al at 1.73 Å
O ×4 at 0.3715 0.0000 0.9411; neighbours 1 P at 1.52 Å, 1 Al at 1.74 Å
O ×4 at 0.0808 0.5000 0.8364; neighbours 1 P at 1.51 Å, 1 Al at 1.71 Å
O ×4 at 0.2240 0.0000 0.4847; neighbours 1 P at 1.53 Å, 1 Al at 1.74 Å
O ×4 at 0.2332 0.5000 0.2918; neighbours 1 P at 1.51 Å, 1 Al at 1.72 Å
O ×8 at 0.4490 0.3061 0.4918; neighbours 1 P at 1.52 Å, 1 Al at 1.74 Å
Volume 119.4 Å³ per formula unit, formation energy -1727 kJ/mol

---

Li2CuScCl6
Space group Fm-3m (No. 225), 40 atoms in the conventional cell
Cell: a = 9.843 Å
Li ×8 at 0.7500 0.2500 0.7500
Sc ×4 at 0.0000 0.5000 0.0000; neighbours 6 Cl at 2.45 Å
Cu ×4 at 0.0000 0.0000 0.0000; neighbours 6 Cl at 2.47 Å
Cl ×24 at 0.7488 0.0000 0.0000; neighbours 1 Sc at 2.45 Å, 1 Cu at 2.47 Å
Volume 238.4 Å³ per formula unit, formation energy -1639 kJ/mol
Same arrangement of atoms: Na2HgMnF6

---

LiV2C4O12
Space group C2 (No. 5), 38 atoms in the conventional cell
Cell: a = 8.455 Å, b = 8.553 Å, c = 5.690 Å, β = 107.53 °
Li ×2 at 0.5000 0.0985 0.0000; neighbours 6 O at 2.20–2.30 Å
V ×2 at 0.5000 0.7001 0.0000; neighbours 6 O at 1.83–1.98 Å
V ×2 at 0.5000 0.3063 0.5000; neighbours 6 O at 1.95–2.02 Å
C ×4 at 0.2108 0.9057 0.9611; neighbours 3 O at 1.27–1.29 Å
C ×4 at 0.2167 0.0928 0.4702; neighbours 3 O at 1.25–1.32 Å
O ×4 at 0.3879 0.6932 0.6707; neighbours 1 C at 1.32 Å, 1 V at 1.83 Å
O ×4 at 0.1709 0.9548 0.4824; neighbours 1 C at 1.25 Å, 1 V at 1.95 Å
O ×4 at 0.1632 0.0458 0.9655; neighbours 1 C at 1.27 Å, 1 V at 1.96 Å
O ×4 at 0.3664 0.8790 0.0559; neighbours 1 C at 1.28 Å, 1 V at 1.98 Å, 1 Li at 2.26 Å
O ×4 at 0.3609 0.1373 0.5898; neighbours 1 C at 1.26 Å, 1 V at 2.02 Å, 1 Li at 2.30 Å
O ×4 at 0.3886 0.2949 0.1431; neighbours 1 C at 1.29 Å, 1 V at 1.97 Å, 1 Li at 2.20 Å
Volume 196.2 Å³ per formula unit, formation energy -3325 kJ/mol

---

LiTiP4O12
Space group Pbcn (No. 60), 72 atoms in the conventional cell
Cell: a = 12.659 Å, b = 8.223 Å, c = 9.327 Å
Li ×4 at 0.5000 0.0006 0.7500; neighbours 4 O at 1.88–2.06 Å
Ti ×4 at 0.5000 0.3667 0.7500; neighbours 6 O at 1.99–2.05 Å
P ×8 at 0.6369 0.1733 0.5016; neighbours 4 O at 1.46–1.60 Å
P ×8 at 0.6521 0.4684 0.0068; neighbours 4 O at 1.49–1.58 Å
O ×8 at 0.5628 0.1849 0.6271; neighbours 1 P at 1.50 Å, 1 Ti at 2.04 Å, 1 Li at 2.06 Å
O ×8 at 0.5716 0.4633 0.1228; neighbours 1 P at 1.49 Å, 1 Ti at 2.05 Å
O ×8 at 0.6031 0.0884 0.3719; neighbours 1 P at 1.46 Å, 1 Li at 1.88 Å
O ×8 at 0.6276 0.3737 0.8744; neighbours 1 P at 1.49 Å, 1 Ti at 1.99 Å
O ×8 at 0.6783 0.3508 0.4619; neighbours 2 P at 1.58 Å
O ×8 at 0.7404 0.0944 0.5704; neighbours 2 P at 1.57–1.60 Å
Volume 242.7 Å³ per formula unit, formation energy -4522 kJ/mol

---

Na4PbP6O18
Space group P1 (No. 1), 29 atoms in the conventional cell
Cell: a = 6.361 Å, b = 8.626 Å, c = 8.718 Å, α = 64.49 °, β = 77.73 °, γ = 80.39 °
Na ×1 at 0.6427 0.2688 0.2093; neighbours 5 O at 2.28–2.56 Å
Na ×1 at 0.3182 0.2939 0.4998; neighbours 5 O at 2.29–2.44 Å
Na ×1 at 0.4694 0.6893 0.8172; neighbours 5 O at 2.18–2.97 Å
Na ×1 at 0.9459 0.4417 0.7572; neighbours 6 O at 2.34–2.84 Å
P ×1 at 0.1745 0.8118 0.3840; neighbours 4 O at 1.47–1.57 Å
P ×1 at 0.8015 0.1668 0.6239; neighbours 4 O at 1.48–1.61 Å
P ×1 at 0.5131 0.6943 0.1797; neighbours 4 O at 1.50–1.68 Å
P ×1 at 0.4690 0.2848 0.8476; neighbours 4 O at 1.48–1.60 Å
P ×1 at 0.9914 0.8072 0.7190; neighbours 4 O at 1.47–1.64 Å
P ×1 at 0.1737 0.1783 0.1634; neighbours 4 O at 1.48–1.61 Å
Pb ×1 at 0.0199 0.5818 0.1764; neighbours 5 O at 2.29–2.88 Å
O ×1 at 0.9952 0.3030 0.0842; neighbours 1 P at 1.49 Å, 2 Na at 2.28–2.64 Å, 1 Pb at 2.88 Å
O ×1 at 0.1072 0.6941 0.8652; neighbours 1 P at 1.49 Å, 1 Na at 2.25 Å, 1 Pb at 2.43 Å
O ×1 at 0.7261 0.7721 0.0930; neighbours 1 P at 1.51 Å, 1 Pb at 2.29 Å
O ×1 at 0.3191 0.3713 0.7204; neighbours 1 P at 1.48 Å, 2 Na at 2.29–2.34 Å
O ×1 at 0.8021 0.7453 0.6982; neighbours 1 P at 1.47 Å, 2 Na at 2.18–2.49 Å
O ×1 at 0.2818 0.2107 0.2804; neighbours 1 P at 1.48 Å, 2 Na at 2.33–2.38 Å
O ×1 at 0.9587 0.9958 0.7085; neighbours 2 P at 1.57–1.61 Å
O ×1 at 0.0789 0.9918 0.2596; neighbours 2 P at 1.57–1.61 Å
O ×1 at 0.5796 0.3930 0.8962; neighbours 1 P at 1.49 Å, 3 Na at 2.36–2.56 Å
O ×1 at 0.5375 0.5039 0.2870; neighbours 1 P at 1.50 Å, 2 Na at 2.35 Å
O ×1 at 0.6830 0.1495 0.5043; neighbours 1 P at 1.48 Å, 2 Na at 2.38–2.44 Å
O ×1 at 0.1808 0.8318 0.5527; neighbours 2 P at 1.56–1.64 Å, 1 Na at 2.97 Å
O ×1 at 0.9351 0.3130 0.5685; neighbours 1 P at 1.48 Å, 2 Na at 2.36 Å
O ×1 at 0.0450 0.6748 0.4081; neighbours 1 P at 1.47 Å, 1 Pb at 2.51 Å, 1 Na at 2.84 Å
O ×1 at 0.6401 0.1515 0.7971; neighbours 2 P at 1.59–1.60 Å
O ×1 at 0.4173 0.7894 0.3156; neighbours 2 P at 1.54–1.68 Å
O ×1 at 0.3441 0.7469 0.0637; neighbours 1 P at 1.51 Å, 1 Na at 2.36 Å, 1 Pb at 2.48 Å
O ×1 at 0.3493 0.1435 0.0201; neighbours 2 P at 1.59–1.60 Å
Volume 420.3 Å³ per formula unit, formation energy -6700 kJ/mol

---

Co3Nb2O9
Space group P3c1 (No. 158), 28 atoms in the conventional cell
Cell: a = 4.982 Å, c = 13.950 Å
Nb ×2 at 0.0000 0.0000 0.8586; neighbours 6 O at 1.88–2.16 Å, 1 Nb at 2.90 Å
Nb ×2 at 0.0000 0.0000 0.1509; neighbours 6 O at 1.96–2.01 Å, 1 Nb at 2.90 Å
Co ×2 at 0.6667 0.3333 0.6776; neighbours 6 O at 1.87–1.97 Å, 1 Co at 2.56 Å
Co ×2 at 0.6667 0.3333 0.9943; neighbours 6 O at 1.88–1.91 Å, 1 Co at 2.56 Å
Co ×2 at 0.3333 0.6667 0.5017; neighbours 6 O at 2.05–2.09 Å
O ×6 at 0.3738 0.3350 0.0827; neighbours 3 Co at 1.91–2.09 Å, 1 Nb at 2.01 Å
O ×6 at 0.6801 0.6618 0.9237; neighbours 1 Nb at 1.88 Å, 2 Co at 1.88–2.05 Å
O ×6 at 0.9534 0.2674 0.2447; neighbours 1 Co at 1.87 Å, 2 Nb at 1.96–2.16 Å
Volume 150.0 Å³ per formula unit, formation energy -2626 kJ/mol

---

Sr3SnO
Space group Pm-3m (No. 221), 5 atoms in the conventional cell
Cell: a = 5.109 Å
Sr ×3 at 0.5000 0.0000 0.5000; neighbours 2 O at 2.55 Å, 8 Sr at 3.61 Å, 4 Sn at 3.61 Å
Sn ×1 at 0.0000 0.0000 0.0000; neighbours 12 Sr at 3.61 Å
O ×1 at 0.5000 0.5000 0.5000; neighbours 6 Sr at 2.55 Å
Volume 133.4 Å³ per formula unit, formation energy -828 kJ/mol
Same arrangement of atoms: NiFe3N, Ho3PbC, CrFe3N, PbNd3N

Crystal structures of Na6Al4FeSi8O26 (±7 meV/atom)

1) C2, 569.9 Å³ per formula unit, relative energy 0 meV/atom; a = 14.908 Å, b = 7.965 Å, c = 10.492 Å, β = 113.8 °
   Na: 5 to 7 O at 2.26–3.01 Å
   Al: 4 O at 1.73–1.75 Å
   Fe: 4 O at 2.02 Å
   Si: 4 O at 1.57–1.67 Å
   O: 1 to 2 Si at 1.57–1.67 Å, 0 to 1 Fe at 2.02 Å, 1 to 2 Na at 2.26–3.01 Å, 0 to 1 Al at 1.73–1.75 Å

2) C2/m, 565.7 Å³ per formula unit, relative energy 10 meV/atom; a = 14.896 Å, b = 7.992 Å, c = 10.415 Å, β = 114.1 °
   Na: 6 to 7 O at 2.27–3.04 Å
   Al: 4 O at 1.71–1.76 Å
   Fe: 4 O at 2.05 Å
   Si: 4 O at 1.57–1.66 Å
   O: 0 to 2 Si at 1.57–1.66 Å, 0 to 1 Fe at 2.05 Å, 1 to 2 Na at 2.27–3.04 Å, 0 to 2 Al at 1.71–1.76 Å

Relaxed crystal structure (±0.05 eV/atom)

### Mg16FeAl12
Space group R3m (No. 160), 87 atoms in the conventional cell
Cell: a = 14.540 Å, c = 9.220 Å
Mg ×3 at 0.3333 0.6667 0.6738; neighbours 1 Fe at 2.61 Å, 12 Al at 3.05–3.26 Å, 3 Mg at 3.12 Å
Mg ×9 at 0.5492 0.4508 0.4468; neighbours 6 Mg at 2.97–3.50 Å, 6 Al at 3.04–3.14 Å
Mg ×9 at 0.4674 0.5326 0.2141; neighbours 5 Al at 2.97–3.10 Å, 7 Mg at 2.97–3.08 Å
Mg ×9 at 0.2408 0.7592 0.1792; neighbours 5 Al at 2.91–3.08 Å, 6 Mg at 3.01–3.33 Å, 1 Fe at 3.04 Å
Mg ×18 at 0.0153 0.7073 0.3024; neighbours 5 Al at 2.86–3.08 Å, 8 Mg at 3.01–3.50 Å
Al ×9 at 0.3967 0.6033 0.9562; neighbours 3 Al at 2.68–2.76 Å, 8 Mg at 2.91–3.05 Å
Al ×9 at 0.1282 0.8718 0.0595; neighbours 3 Al at 2.68–2.78 Å, 8 Mg at 2.90–3.26 Å
Al ×18 at 0.1521 0.6668 0.4808; neighbours 3 Al at 2.63–2.78 Å, 1 Fe at 2.76 Å, 7 Mg at 2.86–3.18 Å
Fe ×3 at 0.3333 0.6667 0.3902; neighbours 4 Mg at 2.61–3.04 Å, 6 Al at 2.76 Å
Volume 562.7 Å³ per formula unit, formation energy 0.001 eV/atom